Relaxed crystal structures (computed, machine-learned potential, ±0.05 eV/atom)

### Na10In6Nb2Si7S5O48
Space group P1 (No. 1), 234 atoms in the conventional cell
Cell: a = 8.946 Å, b = 15.514 Å, c = 22.265 Å, α = 90.48 °, β = 90.07 °, γ = 90.14 °
Na: neighbours 5 to 8 O at 2.24–3.04 Å
Nb: neighbours 6 O at 1.84–2.23 Å
In: neighbours 6 O at 1.98–2.57 Å
Si: neighbours 4 O at 1.57–1.71 Å
S: neighbours 4 O at 1.44–1.50 Å
O: neighbours 0 to 1 Si at 1.57–1.71 Å, 0 to 1 In at 1.98–2.57 Å, 0 to 3 Na at 2.24–3.04 Å, 0 to 1 S at 1.44–1.50 Å, 0 to 1 Nb at 1.84–2.23 Å
Volume 1030.0 Å³ per formula unit, formation energy −2.307 eV/atom

### ZrCuSi2
Space group P4/nmm (No. 129), 8 atoms in the conventional cell, origin choice 2
Cell: a = 3.688 Å, c = 8.994 Å
Zr ×2 at 0.2500 0.2500 0.2646
Cu ×2 at 0.7500 0.2500 0.0000
Si ×2 at 0.7500 0.7500 0.1708
Si ×2 at 0.2500 0.7500 0.5000
Volume 61.2 Å³ per formula unit, formation energy −0.534 eV/atom
Same arrangement of atoms: DyAgSb2, LaAuSb2, LiLaBi2, LaAgSb2

### CaCo4O9
Space group Pc (No. 7), 28 atoms in the conventional cell
Cell: a = 8.190 Å, b = 4.984 Å, c = 11.529 Å, β = 134.54 °
Ca ×2 at 0.4864 0.6593 0.4919
Co ×2 at 0.8830 0.0841 0.5942
Co ×2 at 0.3042 0.8638 0.7113
Co ×2 at 0.1264 0.1456 0.4131
Co ×2 at 0.6969 0.0925 0.7878
O ×2 at 0.9875 0.0011 0.4945
O ×2 at 0.6841 0.5855 0.2517
O ×2 at 0.1730 0.5224 0.9299
O ×2 at 0.8218 0.5954 0.0761
O ×2 at 0.3317 0.5344 0.7510
O ×2 at 0.4095 0.9709 0.6097
O ×2 at 0.1787 0.9718 0.2875
O ×2 at 0.8078 0.9509 0.7037
O ×2 at 0.6091 0.9520 0.3975
Volume 167.7 Å³ per formula unit, formation energy −1.077 eV/atom